Crystal structures (computed, from a machine-learned potential, ±3 kJ/mol per atom)

### Li4Fe3P3O12F
Space group P-43n (No. 218), 46 atoms in the conventional cell
Cell: a = 8.302 Å
Li ×8 at 0.1433 0.1433 0.1433; neighbours 3 O at 2.03 Å, 1 F at 2.06 Å
Fe ×6 at 0.0000 0.5000 0.2500; neighbours 4 O at 1.99 Å
P ×6 at 0.0000 0.2500 0.5000; neighbours 4 O at 1.54 Å
O ×24 at 0.1161 0.3538 0.6002; neighbours 1 P at 1.54 Å, 1 Fe at 1.99 Å, 1 Li at 2.03 Å
F ×2 at 0.0000 0.0000 0.0000; neighbours 4 Li at 2.06 Å
Volume 286.1 Å³ per formula unit, formation energy -5235 kJ/mol

### Li2Fe2P2O9F
Space group P1 (No. 1), 16 atoms in the conventional cell
Cell: a = 5.133 Å, b = 5.286 Å, c = 7.051 Å, α = 107.74 °, β = 106.50 °, γ = 99.62 °
Li ×1 at 0.7186 0.3731 0.2141; neighbours 5 O at 2.00–2.32 Å
Li ×1 at 0.2784 0.6411 0.7826; neighbours 1 F at 1.90 Å, 4 O at 1.99–2.45 Å
Fe ×1 at 0.0036 0.0013 0.4978; neighbours 5 O at 1.92–2.00 Å, 1 F at 1.99 Å
Fe ×1 at 0.9936 0.0026 0.0152; neighbours 5 O at 1.68–2.03 Å, 1 F at 1.94 Å
P ×1 at 0.3209 0.6421 0.2513; neighbours 4 O at 1.52–1.55 Å
P ×1 at 0.6815 0.3566 0.7490; neighbours 4 O at 1.52–1.55 Å
O ×1 at 0.6247 0.7642 0.4080; neighbours 1 P at 1.52 Å, 1 Fe at 1.94 Å, 1 Li at 2.32 Å
O ×1 at 0.3835 0.2261 0.5836; neighbours 1 P at 1.52 Å, 1 Fe at 1.92 Å, 1 Li at 2.45 Å
O ×1 at 0.1058 0.6595 0.3642; neighbours 1 P at 1.53 Å, 1 Fe at 2.00 Å, 1 Li at 2.05 Å
O ×1 at 0.9053 0.3385 0.6432; neighbours 1 P at 1.54 Å, 1 Fe at 1.99 Å, 1 Li at 2.03 Å
O ×1 at 0.3049 0.3360 0.1373; neighbours 1 P at 1.55 Å, 1 Fe at 1.94 Å, 1 Li at 2.00 Å
O ×1 at 0.6869 0.6613 0.8553; neighbours 1 P at 1.55 Å, 1 Fe at 1.95 Å, 1 Li at 1.99 Å
O ×1 at 0.2590 0.7796 0.0865; neighbours 1 P at 1.54 Å, 1 Fe at 2.00 Å, 1 Li at 2.08 Å
O ×1 at 0.7356 0.2243 0.9165; neighbours 1 P at 1.53 Å, 1 Fe at 2.03 Å, 1 Li at 2.04 Å
O ×1 at 0.8967 0.0677 0.2293; neighbours 2 Fe at 1.68–1.97 Å, 1 Li at 2.00 Å
F ×1 at 0.1011 0.9258 0.7660; neighbours 1 Li at 1.90 Å, 2 Fe at 1.94–1.99 Å
Volume 167.9 Å³ per formula unit, formation energy -3504 kJ/mol

### Li2FePO4F
Space group P2_1/c (No. 14), 72 atoms in the conventional cell
Cell: a = 12.843 Å, b = 4.974 Å, c = 12.880 Å, β = 119.09 °
Li ×4 at 0.8533 0.7080 0.1757; neighbours 4 O at 2.02–2.44 Å, 2 F at 2.08 Å
Li ×4 at 0.0774 0.7098 0.3970; neighbours 4 O at 2.01–2.41 Å, 2 F at 2.07–2.11 Å
Li ×4 at 0.3532 0.7288 0.6767; neighbours 4 O at 2.04–2.26 Å, 2 F at 2.09–2.12 Å
Li ×4 at 0.4164 0.2736 0.8280; neighbours 1 F at 1.91 Å, 4 O at 2.01–2.21 Å
Fe ×4 at 0.9204 0.2605 0.3287; neighbours 2 F at 2.05–2.28 Å, 4 O at 2.05–2.11 Å
Fe ×4 at 0.4247 0.2334 0.5970; neighbours 4 O at 2.06–2.12 Å, 2 F at 2.13–2.19 Å
P ×4 at 0.6650 0.2183 0.0806; neighbours 4 O at 1.53–1.55 Å
P ×4 at 0.1679 0.2207 0.5822; neighbours 4 O at 1.53–1.55 Å
O ×4 at 0.6545 0.9070 0.0753; neighbours 1 P at 1.55 Å, 2 Li at 2.07–2.44 Å, 1 Fe at 2.12 Å
O ×4 at 0.8968 0.6628 0.3545; neighbours 1 P at 1.53 Å, 1 Fe at 2.07 Å, 2 Li at 2.10–2.12 Å
O ×4 at 0.7964 0.3024 0.1470; neighbours 1 P at 1.53 Å, 2 Li at 2.01–2.12 Å, 1 Fe at 2.11 Å
O ×4 at 0.1685 0.9093 0.5920; neighbours 1 P at 1.55 Å, 1 Fe at 2.05 Å, 2 Li at 2.26–2.41 Å
O ×4 at 0.1036 0.3048 0.4513; neighbours 1 P at 1.53 Å, 2 Li at 2.02–2.10 Å, 1 Fe at 2.11 Å
O ×4 at 0.2953 0.3309 0.6407; neighbours 1 P at 1.53 Å, 1 Fe at 2.06 Å, 2 Li at 2.09–2.16 Å
O ×4 at 0.3976 0.6644 0.8539; neighbours 1 P at 1.54 Å, 2 Li at 2.01–2.09 Å, 1 Fe at 2.08 Å
O ×4 at 0.3924 0.8300 0.5460; neighbours 1 P at 1.53 Å, 2 Li at 2.04–2.21 Å, 1 Fe at 2.09 Å
F ×4 at 0.9900 0.9847 0.2614; neighbours 2 Fe at 2.05–2.28 Å, 4 Li at 2.07–2.11 Å
F ×4 at 0.4834 0.0208 0.7656; neighbours 3 Li at 1.91–2.12 Å, 2 Fe at 2.13–2.19 Å
Volume 89.9 Å³ per formula unit, formation energy -2196 kJ/mol

### Li2FePO4F
Space group P1 (No. 1), 18 atoms in the conventional cell
Cell: a = 5.290 Å, b = 5.361 Å, c = 7.345 Å, α = 107.82 °, β = 108.48 °, γ = 95.60 °
Li ×1 at 0.1426 0.5415 0.1097; neighbours 1 F at 1.85 Å, 3 O at 1.95–1.99 Å
Li ×1 at 0.5197 0.1787 0.8607; neighbours 1 F at 2.02 Å, 4 O at 2.04–2.09 Å
Li ×1 at 0.4921 0.9323 0.4763; neighbours 2 F at 1.85–2.07 Å, 3 O at 1.92–2.11 Å
Li ×1 at 0.7685 0.4447 0.6985; neighbours 1 F at 1.93 Å, 4 O at 1.97–2.26 Å
Fe ×1 at 0.0067 0.9986 0.0185; neighbours 4 O at 2.04–2.12 Å, 2 F at 2.08–2.22 Å
Fe ×1 at 0.9978 0.0007 0.5046; neighbours 4 O at 2.04–2.09 Å, 2 F at 2.09–2.24 Å
P ×1 at 0.6585 0.3717 0.2619; neighbours 4 O at 1.53–1.55 Å
P ×1 at 0.3464 0.6364 0.7706; neighbours 4 O at 1.53–1.55 Å
O ×1 at 0.2940 0.8113 0.6375; neighbours 1 P at 1.53 Å, 2 Li at 2.01–2.08 Å, 1 Fe at 2.09 Å
O ×1 at 0.7130 0.2240 0.4145; neighbours 1 P at 1.53 Å, 2 Li at 1.97–2.11 Å, 1 Fe at 2.08 Å
O ×1 at 0.3215 0.3371 0.6505; neighbours 1 P at 1.55 Å, 2 Li at 2.04–2.26 Å, 1 Fe at 2.09 Å
O ×1 at 0.1397 0.6554 0.8788; neighbours 1 P at 1.54 Å, 2 Li at 1.97 Å, 1 Fe at 2.12 Å
O ×1 at 0.8501 0.3292 0.1413; neighbours 1 P at 1.53 Å, 2 Li at 1.95–2.09 Å, 1 Fe at 2.10 Å
O ×1 at 0.3658 0.2639 0.0967; neighbours 1 P at 1.55 Å, 2 Li at 1.99–2.09 Å, 1 Fe at 2.06 Å
O ×1 at 0.6882 0.6692 0.3810; neighbours 1 P at 1.53 Å, 1 Li at 1.92 Å, 1 Fe at 2.04 Å
O ×1 at 0.6448 0.7332 0.9174; neighbours 1 P at 1.53 Å, 1 Fe at 2.04 Å, 1 Li at 2.18 Å
F ×1 at 0.8215 0.1177 0.7501; neighbours 3 Li at 1.93–2.07 Å, 2 Fe at 2.22–2.24 Å
F ×1 at 0.1572 0.8860 0.2730; neighbours 2 Li at 1.85 Å, 2 Fe at 2.08 Å
Volume 91.8 Å³ per formula unit, formation energy -2182 kJ/mol

### LiFeVP2O8F2
Space group P1 (No. 1), 15 atoms in the conventional cell
Cell: a = 5.213 Å, b = 6.193 Å, c = 6.202 Å, α = 79.50 °, β = 67.74 °, γ = 70.38 °
Li ×1 at 0.9575 0.6991 0.5608; neighbours 2 F at 1.86–1.96 Å, 2 O at 1.91–2.10 Å
V ×1 at 0.1547 0.1456 0.8158; neighbours 6 O at 1.80–2.26 Å, 1 F at 2.06 Å
Fe ×1 at 0.6089 0.3890 0.4239; neighbours 2 F at 1.81–1.98 Å, 4 O at 1.99–2.31 Å
P ×1 at 0.5472 0.3173 0.9708; neighbours 3 O at 1.51–1.57 Å, 1 P at 2.19 Å
P ×1 at 0.4331 0.6829 0.0208; neighbours 3 O at 1.48–1.54 Å, 1 P at 2.19 Å
O ×1 at 0.2907 0.0802 0.5151; neighbours 1 O at 1.41 Å, 1 V at 1.80 Å
O ×1 at 0.7822 0.2532 0.7296; neighbours 1 P at 1.55 Å, 1 V at 2.07 Å, 1 Fe at 2.31 Å
O ×1 at 0.7430 0.2392 0.1264; neighbours 1 P at 1.57 Å, 1 Fe at 1.99 Å, 1 V at 2.26 Å
O ×1 at 0.7125 0.7286 0.8800; neighbours 1 P at 1.48 Å, 1 Li at 1.91 Å
O ×1 at 0.3131 0.2004 0.0340; neighbours 1 P at 1.51 Å, 1 V at 1.96 Å
O ×1 at 0.1703 0.8462 0.9597; neighbours 1 P at 1.54 Å, 1 V at 1.90 Å
O ×1 at 0.3595 0.6538 0.2878; neighbours 1 P at 1.54 Å, 1 Fe at 2.00 Å, 1 Li at 2.10 Å
O ×1 at 0.5363 0.0667 0.5690; neighbours 1 O at 1.41 Å, 1 V at 1.96 Å, 1 Fe at 2.13 Å
F ×1 at 0.8559 0.5530 0.3827; neighbours 1 Fe at 1.81 Å, 1 Li at 1.86 Å
F ×1 at 0.2311 0.4562 0.6824; neighbours 1 Li at 1.96 Å, 1 Fe at 1.98 Å, 1 V at 2.06 Å
Volume 174.2 Å³ per formula unit, formation energy -2997 kJ/mol

### Li2FeVP2O8F2
Space group P-1 (No. 2), 16 atoms in the conventional cell
Cell: a = 5.115 Å, b = 5.281 Å, c = 7.238 Å, α = 106.92 °, β = 108.57 °, γ = 98.05 °
Li ×2 at 0.7297 0.3796 0.8119; neighbours 1 F at 1.88 Å, 4 O at 2.01–2.16 Å
V ×1 at 0.0000 0.0000 0.0000; neighbours 4 O at 1.93–2.00 Å, 2 F at 1.98 Å
Fe ×1 at 0.0000 0.0000 0.5000; neighbours 4 O at 1.95–1.98 Å, 2 F at 1.98 Å
P ×2 at 0.3221 0.6406 0.7636; neighbours 4 O at 1.51–1.56 Å
O ×2 at 0.6314 0.7608 0.9231; neighbours 1 P at 1.54 Å, 1 V at 1.93 Å, 1 Li at 2.13 Å
O ×2 at 0.2490 0.7854 0.6090; neighbours 1 P at 1.51 Å, 1 Fe at 1.95 Å
O ×2 at 0.3125 0.3400 0.6602; neighbours 1 P at 1.53 Å, 1 Fe at 1.98 Å, 1 Li at 2.01 Å
O ×2 at 0.8783 0.3369 0.1129; neighbours 1 P at 1.56 Å, 1 V at 2.00 Å, 2 Li at 2.13–2.16 Å
F ×2 at 0.1328 0.9312 0.2654; neighbours 1 Li at 1.88 Å, 1 Fe at 1.98 Å, 1 V at 1.98 Å
Volume 171.4 Å³ per formula unit, formation energy -4048 kJ/mol

### Li2FeVP2O8F2
Space group P1 (No. 1), 32 atoms in the conventional cell
Cell: a = 6.815 Å, b = 7.396 Å, c = 7.626 Å, α = 117.01 °, β = 91.22 °, γ = 90.59 °
Li ×1 at 0.3486 0.9191 0.7305; neighbours 1 F at 1.89 Å, 4 O at 2.02–2.18 Å
Li ×1 at 0.8484 0.4213 0.2286; neighbours 1 F at 1.88 Å, 4 O at 2.01–2.18 Å
Li ×1 at 0.1533 0.5785 0.7719; neighbours 1 F at 1.88 Å, 4 O at 2.02–2.19 Å
Li ×1 at 0.6497 0.0809 0.2691; neighbours 1 F at 1.88 Å, 4 O at 2.01–2.17 Å
V ×1 at 0.0001 0.0001 0.0002; neighbours 4 O at 1.93–2.00 Å, 2 F at 1.98 Å
V ×1 at 0.7498 0.2498 0.7498; neighbours 4 O at 1.95–1.98 Å, 2 F at 1.99 Å
Fe ×1 at 0.4999 0.4999 0.4999; neighbours 4 O at 1.93–2.02 Å, 2 F at 1.97 Å
Fe ×1 at 0.2502 0.7502 0.2502; neighbours 4 O at 1.95–1.98 Å, 2 F at 1.98 Å
P ×1 at 0.9012 0.7767 0.5419; neighbours 4 O at 1.52–1.56 Å
P ×1 at 0.5988 0.7227 0.9589; neighbours 4 O at 1.52–1.55 Å
P ×1 at 0.4011 0.2776 0.0411; neighbours 4 O at 1.51–1.55 Å
P ×1 at 0.0989 0.2231 0.4581; neighbours 4 O at 1.51–1.56 Å
O ×1 at 0.7343 0.8965 0.9725; neighbours 1 P at 1.54 Å, 1 V at 1.93 Å, 1 Li at 2.14 Å
O ×1 at 0.7876 0.9636 0.5721; neighbours 1 P at 1.52 Å, 1 V at 1.95 Å
O ×1 at 0.7132 0.5363 0.9287; neighbours 1 P at 1.52 Å, 1 V at 1.95 Å
O ×1 at 0.9954 0.3147 0.6559; neighbours 1 P at 1.54 Å, 1 V at 1.97 Å, 1 Li at 2.02 Å
O ×1 at 0.7652 0.6041 0.5280; neighbours 1 P at 1.53 Å, 1 Fe at 1.93 Å, 1 Li at 2.15 Å
O ×1 at 0.4469 0.6710 0.7875; neighbours 1 P at 1.55 Å, 1 Fe at 2.02 Å, 2 Li at 2.09–2.18 Å
O ×1 at 0.9479 0.1726 0.2855; neighbours 1 P at 1.56 Å, 1 V at 2.00 Å, 2 Li at 2.12–2.18 Å
O ×1 at 0.5030 0.1848 0.8424; neighbours 1 P at 1.54 Å, 1 V at 1.98 Å, 1 Li at 2.02 Å
O ×1 at 0.4970 0.8168 0.1570; neighbours 1 P at 1.53 Å, 1 Fe at 1.98 Å, 1 Li at 2.01 Å
O ×1 at 0.0522 0.8281 0.7148; neighbours 1 P at 1.56 Å, 1 V at 2.00 Å, 2 Li at 2.11–2.19 Å
O ×1 at 0.5529 0.3286 0.2123; neighbours 1 P at 1.55 Å, 1 Fe at 2.02 Å, 2 Li at 2.10–2.17 Å
O ×1 at 0.2339 0.3972 0.4739; neighbours 1 P at 1.53 Å, 1 Fe at 1.93 Å, 1 Li at 2.14 Å
O ×1 at 0.0050 0.6835 0.3450; neighbours 1 P at 1.53 Å, 1 Fe at 1.98 Å, 1 Li at 2.01 Å
O ×1 at 0.2870 0.4637 0.0717; neighbours 1 P at 1.51 Å, 1 Fe at 1.95 Å
O ×1 at 0.2122 0.0364 0.4270; neighbours 1 P at 1.51 Å, 1 Fe at 1.95 Å
O ×1 at 0.2666 0.1025 0.0259; neighbours 1 P at 1.54 Å, 1 V at 1.93 Å, 1 Li at 2.13 Å
F ×1 at 0.8999 0.2337 0.9682; neighbours 1 Li at 1.88 Å, 2 V at 1.98 Å
F ×1 at 0.4000 0.7326 0.4678; neighbours 1 Li at 1.89 Å, 2 Fe at 1.97 Å
F ×1 at 0.5999 0.2670 0.5311; neighbours 1 Li at 1.88 Å, 1 Fe at 1.97 Å, 1 V at 1.99 Å
F ×1 at 0.1002 0.7664 0.0327; neighbours 1 Li at 1.88 Å, 1 V at 1.98 Å, 1 Fe at 1.98 Å
Volume 171.1 Å³ per formula unit, formation energy -4049 kJ/mol

### Li3FeVP2O8F2
Space group P-1 (No. 2), 17 atoms in the conventional cell
Cell: a = 5.128 Å, b = 5.299 Å, c = 7.247 Å, α = 107.23 °, β = 107.54 °, γ = 97.09 °
Li ×2 at 0.7502 0.4114 0.8491; neighbours 1 F at 1.87 Å, 4 O at 1.96–2.13 Å
Li ×1 at 0.5000 0.0000 0.5000; neighbours 2 F at 1.98 Å, 4 O at 2.00–2.23 Å
V ×1 at 0.0000 0.0000 0.0000; neighbours 4 O at 1.94–2.03 Å, 2 F at 2.00 Å
Fe ×1 at 0.0000 0.0000 0.5000; neighbours 4 O at 2.06 Å, 2 F at 2.09 Å
P ×2 at 0.6626 0.3656 0.2421; neighbours 4 O at 1.51–1.56 Å
O ×2 at 0.8720 0.3380 0.1233; neighbours 1 P at 1.56 Å, 1 V at 2.03 Å, 2 Li at 2.06–2.13 Å
O ×2 at 0.7249 0.2231 0.3972; neighbours 1 P at 1.51 Å, 1 Li at 2.00 Å, 1 Fe at 2.06 Å
O ×2 at 0.6645 0.6649 0.3395; neighbours 1 P at 1.53 Å, 2 Li at 2.06–2.23 Å, 1 Fe at 2.07 Å
O ×2 at 0.3620 0.2437 0.0771; neighbours 1 P at 1.55 Å, 1 V at 1.94 Å, 1 Li at 1.96 Å
F ×2 at 0.8467 0.0847 0.7431; neighbours 2 Li at 1.87–1.98 Å, 1 V at 2.00 Å, 1 Fe at 2.09 Å
Volume 174.4 Å³ per formula unit, formation energy -4312 kJ/mol